Relaxed crystal structure (calculated, from a machine-learned potential, ±0.03 eV/atom)

Li4Cr3TiO8
Space group R-3m (No. 166), 48 atoms in the conventional cell
Cell: a = 5.803 Å, c = 14.393 Å
Li ×9 at 0.5000 0.0000 0.5000
Li ×3 at 0.0000 0.0000 0.5000
Ti ×3 at 0.3333 0.6667 0.6667
Cr ×9 at 0.8333 0.1667 0.6667
O ×6 at 0.3333 0.6667 0.4086
O ×18 at 0.1650 0.8350 0.5901
Volume 139.9 Å³ per formula unit, formation energy -2.516 eV/atom
Same arrangement of atoms: Li4TiV3O8, Li4Fe3TiO8, Li4Cu3MnO8, Li4MgCo3O8

* * *

Relaxed crystal structures (±0.05 eV/atom)

### CoIn2S4
Space group Fd-3m (No. 227), 56 atoms in the conventional cell, origin choice 2
Cell: a = 10.532 Å
In ×16 at 0.5000 0.7500 0.7500
Co ×8 at 0.3750 0.8750 0.3750
S ×32 at 0.2462 0.7462 0.2462
Volume 146.0 Å³ per formula unit, formation energy -0.646 eV/atom

### SrBeSc
Space group I4mm (No. 107), 6 atoms in the conventional cell
Cell: a = 3.465 Å, c = 12.626 Å
Sr ×2 at 0.5000 0.5000 0.9796
Sc ×2 at 0.0000 0.0000 0.2133
Be ×2 at 0.5000 0.5000 0.3071
Volume 75.8 Å³ per formula unit, formation energy 0.267 eV/atom

### Y2PdPb
Space group Amm2 (No. 38), 8 atoms in the conventional cell
Cell: a = 4.446 Å, b = 3.984 Å, c = 11.195 Å
Y ×2 at 0.0000 0.5000 0.4788
Y ×2 at 0.5000 0.0000 0.2648
Pd ×2 at 0.0000 0.5000 0.2126
Pb ×2 at 0.5000 0.0000 0.5438
Volume 99.1 Å³ per formula unit, formation energy -0.802 eV/atom